# Relaxed crystal structures (calculated, ±5 kJ/mol per atom)

NiAlGe
Space group F-43m (No. 216), 12 atoms in the conventional cell
Cell: a = 5.599 Å
Al ×4 at 0.0000 0.0000 0.5000
Ni ×4 at 0.7500 0.7500 0.7500
Ge ×4 at 0.0000 0.0000 0.0000
Volume 43.9 Å³ per formula unit, formation energy -124 kJ/mol
Same arrangement of atoms: CuAgTe, TaOsPb, LiCdAs, HfRhSb

---

Ni3Al15Ge4
Space group Im-3m (No. 229), 88 atoms in the conventional cell
Cell: a = 11.373 Å
Al ×12 at 0.3057 0.5000 0.5000
Al ×48 at 0.8773 0.1227 0.6185
Ni ×12 at 0.7500 0.0000 0.5000
Ge ×16 at 0.3348 0.6652 0.6652
Volume 367.7 Å³ per formula unit, formation energy -456 kJ/mol

---

Al2GeO6
Space group Pnma (No. 62), 36 atoms in the conventional cell
Cell: a = 8.965 Å, b = 8.541 Å, c = 4.756 Å
Al ×8 at 0.3706 0.5838 0.5971
Ge ×4 at 0.5591 0.7500 0.1012
O ×4 at 0.4726 0.7500 0.7713
O ×4 at 0.2516 0.7500 0.4599
O ×8 at 0.5015 0.5815 0.2837
O ×8 at 0.2464 0.5629 0.9080
Volume 91.0 Å³ per formula unit, formation energy -2009 kJ/mol

---

Al10Ge2O19
Space group Cmc2_1 (No. 36), 124 atoms in the conventional cell
Cell: a = 5.851 Å, b = 30.372 Å, c = 7.719 Å
Al ×8 at 0.2569 0.9411 0.0122
Al ×4 at 0.0000 0.5287 0.1695
Al ×4 at 0.5000 0.5237 0.1833
Al ×4 at 0.5000 0.7768 0.1541
Al ×4 at 0.5000 0.8558 0.8190
Al ×4 at 0.5000 0.5987 0.8383
Al ×4 at 0.0000 0.5986 0.8396
Al ×8 at 0.7474 0.8145 0.4838
Ge ×4 at 0.5000 0.6183 0.2178
Ge ×4 at 0.5000 0.7553 0.7958
O ×4 at 0.5000 0.9266 0.5348
O ×4 at 0.0000 0.6968 0.4415
O ×4 at 0.0000 0.9239 0.5573
O ×8 at 0.2491 0.5321 0.2954
O ×8 at 0.7469 0.7761 0.2838
O ×8 at 0.7558 0.8476 0.6945
O ×8 at 0.7470 0.5891 0.7252
O ×4 at 0.5000 0.9756 0.0839
O ×4 at 0.5000 0.8424 0.3801
O ×4 at 0.0000 0.8463 0.4108
O ×4 at 0.5000 0.5982 0.4255
O ×4 at 0.0000 0.5978 0.4391
O ×4 at 0.5000 0.7821 0.5931
O ×4 at 0.0000 0.7745 0.5443
O ×4 at 0.5000 0.5256 0.5775
Volume 342.9 Å³ per formula unit, formation energy -9375 kJ/mol

* * *

# Relaxed crystal structures (±0.05 eV/atom)

### Ru2AlGe
Space group Fm-3m (No. 225), 16 atoms in the conventional cell
Cell: a = 5.952 Å
Al ×4 at 0.5000 0.5000 0.5000; neighbours 8 Ru at 2.58 Å, 6 Ge at 2.98 Å
Ge ×4 at 0.0000 0.0000 0.0000; neighbours 8 Ru at 2.58 Å, 6 Al at 2.98 Å
Ru ×8 at 0.7500 0.7500 0.2500; neighbours 4 Ge at 2.58 Å, 4 Al at 2.58 Å, 6 Ru at 2.98 Å
Volume 52.7 Å³ per formula unit, formation energy -0.501 eV/atom
Same arrangement of atoms: LiRhCd2, Rh2ZnSn, PdCu2Au, Rh2NiGa

---

### Sm2Al3Ge4
Space group Cmce (No. 64), 36 atoms in the conventional cell
Cell: a = 5.978 Å, b = 14.889 Å, c = 7.825 Å
Sm ×8 at 0.5000 0.8860 0.4186; neighbours 8 Ge at 3.06–3.18 Å, 7 Al at 3.22–3.69 Å, 3 Sm at 3.63–3.99 Å
Al ×4 at 0.0000 0.5000 0.0000; neighbours 6 Ge at 2.56–2.80 Å, 6 Sm at 3.50–3.69 Å
Al ×8 at 0.2500 0.7161 0.2500; neighbours 5 Ge at 2.51–2.84 Å, 2 Al at 2.99 Å, 4 Sm at 3.22–3.36 Å
Ge ×8 at 0.2500 0.5474 0.2500; neighbours 3 Al at 2.51–2.56 Å, 4 Sm at 3.12–3.15 Å
Ge ×8 at 0.5000 0.8141 0.0525; neighbours 5 Al at 2.60–2.84 Å, 4 Sm at 3.06–3.18 Å
Volume 174.1 Å³ per formula unit, formation energy -0.541 eV/atom